## Relaxed crystal structures (calculated, machine-learned potential, ±0.05 eV per atom)

NaBiTeO5
Space group P2_1/c (No. 14), 32 atoms in the conventional cell
Cell: a = 7.227 Å, b = 9.753 Å, c = 6.248 Å, β = 106.91 °
Na ×4 at 0.7267 0.7840 0.5988; neighbours 7 O at 2.36–2.70 Å
Bi ×4 at 0.2102 0.8690 0.5471; neighbours 7 O at 2.20–2.74 Å
Te ×2 at 0.5000 0.0000 0.0000; neighbours 6 O at 1.88–1.98 Å
Te ×2 at 0.0000 0.0000 0.0000; neighbours 6 O at 1.89–1.96 Å
O ×4 at 0.9960 0.9483 0.7029; neighbours 1 Te at 1.92 Å, 2 Bi at 2.20–2.55 Å, 1 Na at 2.46 Å
O ×4 at 0.2768 0.0422 0.1113; neighbours 2 Te at 1.96–1.98 Å, 2 Na at 2.49–2.70 Å
O ×4 at 0.9623 0.1833 0.8975; neighbours 1 Te at 1.89 Å, 2 Bi at 2.28–2.74 Å, 1 Na at 2.45 Å
O ×4 at 0.5991 0.1771 0.1049; neighbours 1 Te at 1.91 Å, 2 Bi at 2.26–2.66 Å, 1 Na at 2.55 Å
O ×4 at 0.6344 0.9289 0.2829; neighbours 1 Te at 1.88 Å, 2 Na at 2.36–2.55 Å, 1 Bi at 2.36 Å
Volume 105.3 Å³ per formula unit, formation energy -11.36 eV per formula unit

NaBiTi2O6
Space group P4mm (No. 99), 10 atoms in the conventional cell
Cell: a = 5.413 Å, c = 4.185 Å
Na ×1 at 0.0000 0.0000 0.5779; neighbours 8 O at 2.45–2.77 Å
Ti ×2 at 0.5000 0.0000 0.0243; neighbours 6 O at 1.73–2.45 Å
Bi ×1 at 0.5000 0.5000 0.6193; neighbours 8 O at 2.25–2.81 Å
O ×2 at 0.5000 0.0000 0.4380; neighbours 2 Ti at 1.73–2.45 Å, 2 Na at 2.77 Å, 2 Bi at 2.81 Å
O ×4 at 0.7421 0.7421 0.9244; neighbours 2 Ti at 1.96 Å, 1 Bi at 2.25 Å, 1 Na at 2.45 Å
Volume 122.6 Å³ per formula unit, formation energy -25.99 eV per formula unit

NaBi9Ti8O30
Space group Cm (No. 8), 96 atoms in the conventional cell
Cell: a = 5.411 Å, b = 40.465 Å, c = 5.454 Å, β = 91.00 °
Na ×2 at 0.9726 0.0000 0.0016; neighbours 9 O at 2.41–2.85 Å
Ti ×4 at 0.0010 0.3479 0.0005; neighbours 6 O at 1.76–2.28 Å
Ti ×4 at 0.4949 0.3479 0.5048; neighbours 6 O at 1.75–2.30 Å
Ti ×4 at 0.9886 0.4523 0.0056; neighbours 6 O at 1.77–2.17 Å
Ti ×4 at 0.4840 0.4513 0.5017; neighbours 6 O at 1.76–2.18 Å
Bi ×4 at 0.9968 0.1048 0.0485; neighbours 8 O at 2.22–2.91 Å
Bi ×4 at 0.4751 0.1002 0.5566; neighbours 7 O at 2.21–2.75 Å
Bi ×4 at 0.9685 0.2184 0.0671; neighbours 6 O at 2.18–2.53 Å
Bi ×4 at 0.5082 0.2194 0.5635; neighbours 6 O at 2.18–2.64 Å
Bi ×2 at 0.9440 0.5000 0.5231; neighbours 6 O at 2.23–2.75 Å
O ×4 at 0.9498 0.4037 0.9603; neighbours 2 Ti at 1.99–2.28 Å, 2 Bi at 2.21–2.53 Å
O ×4 at 0.5651 0.4035 0.4611; neighbours 2 Ti at 2.00–2.30 Å, 2 Bi at 2.28–2.30 Å
O ×4 at 0.2085 0.1479 0.1895; neighbours 2 Ti at 1.91–2.10 Å, 1 Bi at 2.22 Å
O ×4 at 0.7852 0.1400 0.7669; neighbours 2 Ti at 1.90–2.07 Å, 2 Bi at 2.38–2.58 Å
O ×4 at 0.7340 0.1385 0.2559; neighbours 2 Ti at 1.94–2.02 Å, 2 Bi at 2.28–2.67 Å
O ×4 at 0.2997 0.1476 0.6905; neighbours 2 Ti at 1.93–2.00 Å, 1 Bi at 2.27 Å
O ×4 at 0.0469 0.3048 0.9983; neighbours 1 Ti at 1.76 Å, 2 Bi at 2.49–2.57 Å
O ×4 at 0.4538 0.3049 0.4889; neighbours 1 Ti at 1.75 Å, 2 Bi at 2.49–2.64 Å
O ×2 at 0.5331 0.0000 0.9264; neighbours 2 Ti at 1.99 Å, 1 Bi at 2.24 Å, 1 Na at 2.41 Å
O ×2 at 0.0244 0.0000 0.5227; neighbours 2 Ti at 1.99 Å, 1 Bi at 2.27 Å, 2 Na at 2.63–2.85 Å
O ×4 at 0.2270 0.0425 0.1907; neighbours 2 Ti at 1.77–2.18 Å, 1 Na at 2.42 Å, 2 Bi at 2.75–2.91 Å
O ×4 at 0.7927 0.0540 0.7567; neighbours 2 Ti at 1.76–2.17 Å, 1 Na at 2.73 Å, 2 Bi at 2.75–2.81 Å
O ×4 at 0.7315 0.0505 0.2561; neighbours 2 Ti at 1.88–1.90 Å, 1 Na at 2.80 Å, 1 Bi at 2.87 Å
O ×4 at 0.3124 0.0479 0.6747; neighbours 2 Ti at 2.00–2.03 Å, 2 Bi at 2.23–2.38 Å
O ×4 at 0.2361 0.2498 0.2887; neighbours 4 Bi at 2.18–2.42 Å
O ×4 at 0.7538 0.2503 0.7862; neighbours 4 Bi at 2.18–2.53 Å
Volume 597.1 Å³ per formula unit, formation energy -110.21 eV per formula unit

NaBi13V4O30
Space group C2 (No. 5), 384 atoms in the conventional cell
Cell: a = 19.691 Å, b = 11.460 Å, c = 27.448 Å, β = 110.55 °
Na: neighbours 7 O at 2.31–3.01 Å
V: neighbours 4 O at 1.67–1.75 Å
Bi: neighbours 4 to 8 O at 2.07–2.92 Å
O: neighbours 1 to 4 Bi at 2.07–2.92 Å, 0 to 1 Na at 2.31–3.01 Å, 0 to 1 V at 1.67–1.75 Å
Volume 724.9 Å³ per formula unit, formation energy -78.24 eV per formula unit

Na3Bi20V4O42
Space group P1 (No. 1), 69 atoms in the conventional cell
Cell: a = 11.431 Å, b = 11.481 Å, c = 11.495 Å, α = 62.03 °, β = 61.07 °, γ = 60.19 °
Na: neighbours 6 to 7 O at 2.21–2.97 Å
V: neighbours 4 O at 1.68–1.77 Å
Bi: neighbours 4 to 7 O at 2.06–2.92 Å
O: neighbours 0 to 1 V at 1.68–1.77 Å, 1 to 4 Bi at 2.06–2.92 Å, 0 to 2 Na at 2.21–2.97 Å
Volume 1092.5 Å³ per formula unit, formation energy -104.53 eV per formula unit

Na2BiWO6
Space group Fm-3m (No. 225), 40 atoms in the conventional cell
Cell: a = 8.135 Å
Na ×8 at 0.7500 0.2500 0.2500; neighbours 12 O at 2.88 Å
Bi ×4 at 0.5000 0.0000 0.0000; neighbours 6 O at 2.16 Å
W ×4 at 0.0000 0.0000 0.0000; neighbours 6 O at 1.90 Å
O ×24 at 0.7660 0.0000 0.0000; neighbours 1 W at 1.90 Å, 1 Bi at 2.16 Å, 4 Na at 2.88 Å
Volume 134.6 Å³ per formula unit, formation energy -16.96 eV per formula unit
Same arrangement of atoms: Rb2AgPrF6, Rb2AgTaBr6, Cs2KNdI6, LiBa2IO6

NaPd2Bi
Space group Cm (No. 8), 8 atoms in the conventional cell
Cell: a = 9.839 Å, b = 3.399 Å, c = 4.625 Å, β = 108.44 °
Na ×2 at 0.9928 0.0000 0.9596; neighbours 8 Pd at 2.81–3.78 Å, 4 Bi at 3.11–3.15 Å, 2 Na at 3.40 Å
Bi ×2 at 0.7662 0.0000 0.3013; neighbours 7 Pd at 2.78–2.92 Å, 4 Na at 3.11–3.15 Å, 2 Bi at 3.40 Å
Pd ×2 at 0.0025 0.5000 0.4646; neighbours 3 Bi at 2.78–2.92 Å, 4 Na at 2.87 Å, 6 Pd at 2.87–3.42 Å
Pd ×2 at 0.7385 0.5000 0.7746; neighbours 4 Na at 2.81–3.78 Å, 4 Bi at 2.85–2.91 Å, 6 Pd at 2.87–3.42 Å
Volume 73.4 Å³ per formula unit, formation energy -1.00 eV per formula unit

NaBiS2
Space group R-3m (No. 166), 12 atoms in the conventional cell
Cell: a = 4.010 Å, c = 20.109 Å
Na ×3 at 0.0000 0.0000 0.5000; neighbours 6 S at 2.89 Å
Bi ×3 at 0.3333 0.6667 0.6667; neighbours 6 S at 2.82 Å
S ×6 at 0.3333 0.6667 0.4137; neighbours 3 Bi at 2.82 Å, 3 Na at 2.89 Å
Volume 93.3 Å³ per formula unit, formation energy -3.06 eV per formula unit
Same arrangement of atoms: SrEuS2, SmGdS2, AgInTe2, MgTiN2